# LuBi3 polymorphs (computed, machine-learned potential, ±0.6 kcal/mol)

a) P6_3/mmc, 114.3 Å³ per formula unit, energy above the lowest 0.0 kcal/mol
   Lu: 12 Bi at 3.37–3.45 Å
   Bi: 8 Bi at 3.21–3.55 Å, 4 Lu at 3.37–3.45 Å

b) Pm-3m, 114.0 Å³ per formula unit, energy above the lowest 2.3 kcal/mol
   Lu: 12 Bi at 3.43 Å
   Bi: 8 Bi at 3.43 Å, 4 Lu at 3.43 Å

---

# LuBiO3 polymorphs (±3 kJ/mol)

1) R-3, 73.4 Å³ per formula unit, energy above the lowest 14.0 kJ/mol; a = 5.928 Å, c = 14.480 Å
   Lu (0.667, 0.333, 0.193): 6 O at 2.19–2.29 Å
   Bi (0.667, 0.333, 0.974): 6 O at 2.22–2.52 Å
   O (0.423, 0.041, 0.587): 2 Lu at 2.19–2.29 Å, 2 Bi at 2.22–2.52 Å

2) R3c, 76.9 Å³ per formula unit, energy above the lowest 0.0 kJ/mol; a = 5.978 Å, c = 14.911 Å
   Lu (0.667, 0.333, 0.110): 6 O at 2.16–2.29 Å
   Bi (0.667, 0.333, 0.319): 6 O at 2.18–2.70 Å
   O (0.372, 0.103, 0.220): 2 Lu at 2.16–2.29 Å, 2 Bi at 2.18–2.70 Å

---

# Mixtures of solids and their lowest-energy products at 0 K

LuBr3 + ScBr3: no products of lower energy found
Er2Se3 + PtSe2: no products of lower energy found
IrF4 + 2 PdF4 = IrF6 + 2 PdF3   -21 ± 3 kcal/mol

---

LuBr3 + YbBr3: no products of lower energy found
Nb2O5 + RuO2: no products of lower energy found
3 GeSe + 2 Nd -> 3 Ge + Nd2Se3   -923 ± 30 kJ/mol

---

LuBr3 + SnBr4: no products of lower energy found
5 Nd2Se3 + 2 OsSe2 → 2 Os + Nd10Se19   -0.42 ± 1.2 eV

---

# Isostructural Lu3JC, J = Ga, In and Tl, Pm-3m (No. 221) (±0.05 eV/atom)

| compound | a (Å) | J–Lu distance (Å) | formation energy (eV/atom) |
| --- | --- | --- | --- |
| Lu3GaC | 4.699 | 3.32 | -0.625 |
| Lu3InC | 4.756 | 3.36 | -0.696 |
| Lu3TlC | 4.744 | 3.35 | -0.687 |